# Crystal structure (calculated, from a machine-learned potential, ±0.05 eV per atom)

Ba2TlPb
Space group Fm-3m (No. 225), 16 atoms in the conventional cell
Cell: a = 8.406 Å
Ba ×8; neighbours 4 Tl at 3.64 Å, 4 Pb at 3.64 Å, 6 Ba at 4.20 Å
Tl ×4; neighbours 8 Ba at 3.64 Å
Pb ×4; neighbours 8 Ba at 3.64 Å
Volume 148.5 Å³ per formula unit, formation energy -2.49 eV per formula unit
Same arrangement of atoms: Sm2RuZn, La2ZnHg, Ca2CdPb, BeCo2Si

# Crystal structures (±3 kJ/mol per atom)

### Ca3Cr2Ti3O12
Space group Ia-3d (No. 230), 160 atoms in the conventional cell
Cell: a = 12.411 Å
Ca ×24 at 0.6250 0.5000 0.7500; neighbours 8 O at 2.40–2.53 Å
Ti ×24 at 0.8750 0.5000 0.7500; neighbours 4 O at 1.82 Å
Cr ×16 at 0.5000 0.5000 0.5000; neighbours 6 O at 1.99 Å
O ×96 at 0.1011 0.1996 0.2821; neighbours 1 Ti at 1.82 Å, 1 Cr at 1.99 Å, 2 Ca at 2.40–2.53 Å
Volume 238.9 Å³ per formula unit, formation energy -6089 kJ/mol
Same arrangement of atoms: Ca3Cr2Si3O12, Zn3Fe2Si3O12, Y3In2Ga3O12, Zn3Co2Si3O12

### Li3V2P5O18
Space group P-1 (No. 2), 56 atoms in the conventional cell
Cell: a = 6.237 Å, b = 9.330 Å, c = 10.642 Å, α = 98.64 °, β = 92.33 °, γ = 91.05 °
Li ×2 at 0.1247 0.2014 0.6828; neighbours 5 O at 1.87–2.46 Å
Li ×2 at 0.4628 0.7324 0.3732; neighbours 4 O at 1.90–2.27 Å
Li ×2 at 0.0072 0.0389 0.8677; neighbours 5 O at 1.90–2.30 Å
V ×2 at 0.2154 0.3350 0.4278; neighbours 5 O at 1.82–1.96 Å
V ×2 at 0.6841 0.2218 0.0530; neighbours 6 O at 1.75–2.00 Å
P ×2 at 0.8254 0.7258 0.8871; neighbours 4 O at 1.50–1.56 Å
P ×2 at 0.7193 0.4128 0.3569; neighbours 4 O at 1.50–1.58 Å
P ×2 at 0.5188 0.9576 0.1951; neighbours 4 O at 1.48–1.57 Å
P ×2 at 0.7676 0.9907 0.6064; neighbours 4 O at 1.47–1.61 Å
P ×2 at 0.8245 0.4107 0.8411; neighbours 4 O at 1.47–1.61 Å
O ×2 at 0.5811 0.9414 0.6915; neighbours 2 P at 1.57–1.61 Å
O ×2 at 0.7833 0.8387 0.5139; neighbours 1 P at 1.61 Å, 1 V at 1.82 Å, 1 Li at 2.17 Å
O ×2 at 0.8882 0.5710 0.9124; neighbours 2 P at 1.56–1.61 Å
O ×2 at 0.3281 0.9230 0.0974; neighbours 1 P at 1.54 Å, 1 V at 1.93 Å, 1 Li at 2.17 Å
O ×2 at 0.6045 0.8274 0.2422; neighbours 1 P at 1.48 Å, 2 Li at 1.88–1.99 Å
O ×2 at 0.6950 0.1089 0.5384; neighbours 1 P at 1.47 Å, 1 Li at 1.94 Å
O ×2 at 0.9836 0.6774 0.1793; neighbours 1 P at 1.47 Å, 1 Li at 1.87 Å
O ×2 at 0.0744 0.6361 0.5716; neighbours 1 P at 1.58 Å, 1 V at 1.83 Å
O ×2 at 0.0057 0.8263 0.9523; neighbours 1 P at 1.53 Å, 1 V at 2.00 Å, 2 Li at 2.13–2.30 Å
O ×2 at 0.2967 0.6423 0.0429; neighbours 1 P at 1.61 Å, 1 V at 1.75 Å
O ×2 at 0.2635 0.4204 0.6071; neighbours 1 P at 1.55 Å, 1 V at 1.96 Å, 2 Li at 2.27–2.46 Å
O ×2 at 0.6804 0.4273 0.7298; neighbours 1 P at 1.49 Å, 1 Li at 1.90 Å
O ×2 at 0.0310 0.9805 0.3123; neighbours 1 P at 1.49 Å, 2 Li at 1.90–1.95 Å
O ×2 at 0.2783 0.6429 0.7826; neighbours 1 P at 1.50 Å, 1 V at 2.00 Å
O ×2 at 0.1837 0.2708 0.2539; neighbours 1 P at 1.50 Å, 1 V at 1.86 Å
O ×2 at 0.3817 0.2282 0.0541; neighbours 1 P at 1.50 Å, 1 V at 1.89 Å
O ×2 at 0.3130 0.9465 0.8546; neighbours 1 P at 1.53 Å, 1 V at 1.97 Å, 1 Li at 2.11 Å
O ×2 at 0.4825 0.6397 0.5816; neighbours 1 P at 1.55 Å, 1 V at 1.90 Å
Volume 305.8 Å³ per formula unit, formation energy -6688 kJ/mol

### LiVF3
Space group R3c (No. 161), 30 atoms in the conventional cell
Cell: a = 5.146 Å, c = 14.049 Å
Li ×6 at 0.3333 0.6667 0.8697; neighbours 6 F at 1.88–2.30 Å
V ×6 at 0.6667 0.3333 0.8272; neighbours 6 F at 2.07 Å
F ×18 at 0.0226 0.6722 0.7527; neighbours 2 Li at 1.88–2.30 Å, 2 V at 2.07 Å
Volume 53.7 Å³ per formula unit, formation energy -1460 kJ/mol
Same arrangement of atoms: LiTaO3, ZnSnS3, ZnSnO3, MnZrO3